Relaxed crystal structures (computed, ±0.7 kcal/mol per atom)

### Li4CoO4
Space group P4_22_12 (No. 94), 18 atoms in the conventional cell
Cell: a = 6.130 Å, c = 4.727 Å
Li ×4; neighbours 4 O at 1.95–2.03 Å
Li ×4; neighbours 4 O at 1.90–1.97 Å
Co ×2; neighbours 4 O at 1.80 Å
O ×8; neighbours 1 Co at 1.80 Å, 4 Li at 1.90–2.03 Å
Volume 88.8 Å³ per formula unit, formation energy -344 kcal/mol

---

### Li9Co7O16
Space group Cm (No. 8), 64 atoms in the conventional cell
Cell: a = 18.819 Å, b = 5.601 Å, c = 4.845 Å, β = 99.67 °
Li ×4; neighbours 6 O at 2.04–2.13 Å
Li ×4; neighbours 6 O at 2.05–2.11 Å
Li ×2; neighbours 6 O at 1.96–2.12 Å
Li ×2; neighbours 6 O at 1.98–2.09 Å
Li ×2; neighbours 6 O at 1.99–2.09 Å
Li ×2; neighbours 6 O at 1.99–2.13 Å
Li ×2; neighbours 6 O at 2.00–2.06 Å
Co ×2; neighbours 6 O at 1.86–1.91 Å
Co ×4; neighbours 6 O at 1.86–1.93 Å
Co ×2; neighbours 6 O at 1.90 Å
Co ×2; neighbours 6 O at 1.90 Å
Co ×4; neighbours 6 O at 1.90–1.92 Å
O ×4; neighbours 2 Co at 1.88 Å, 4 Li at 1.99–2.10 Å
O ×4; neighbours 3 Co at 1.90 Å, 3 Li at 2.08–2.13 Å
O ×2; neighbours 2 Co at 1.89 Å, 4 Li at 1.96–2.04 Å
O ×2; neighbours 3 Co at 1.90 Å, 3 Li at 2.08 Å
O ×2; neighbours 3 Co at 1.91 Å, 3 Li at 2.09 Å
O ×2; neighbours 3 Co at 1.92 Å, 3 Li at 2.05–2.07 Å
O ×4; neighbours 3 Co at 1.90 Å, 3 Li at 2.08–2.12 Å
O ×4; neighbours 2 Co at 1.86–1.90 Å, 4 Li at 1.98–2.07 Å
O ×2; neighbours 3 Co at 1.91 Å, 3 Li at 2.06–2.08 Å
O ×2; neighbours 3 Co at 1.90–1.93 Å, 3 Li at 2.05–2.09 Å
O ×2; neighbours 3 Co at 1.90 Å, 3 Li at 2.08–2.13 Å
O ×2; neighbours 2 Co at 1.86 Å, 4 Li at 1.99–2.09 Å
Volume 251.7 Å³ per formula unit, formation energy -1291 kcal/mol

---

### LiCo2O4
Space group R3m (No. 160), 21 atoms in the conventional cell
Cell: a = 2.794 Å, c = 27.060 Å
Li ×3; neighbours 6 O at 2.04–2.13 Å
Co ×3; neighbours 6 O at 1.84–1.93 Å
Co ×3; neighbours 6 O at 1.84–1.93 Å
O ×3; neighbours 3 Co at 1.84 Å
O ×3; neighbours 3 Co at 1.93 Å, 3 Li at 2.13 Å
O ×3; neighbours 3 Co at 1.93 Å, 3 Li at 2.04 Å
O ×3; neighbours 3 Co at 1.84 Å
Volume 61.0 Å³ per formula unit, formation energy -223 kcal/mol

---

### Li10Co4O9
Space group P-1 (No. 2), 46 atoms in the conventional cell
Cell: a = 7.475 Å, b = 7.675 Å, c = 9.629 Å, α = 92.24 °, β = 103.32 °, γ = 119.13 °
Li ×2; neighbours 4 O at 1.92–2.15 Å
Li ×2; neighbours 4 O at 1.96–2.16 Å
Li ×2; neighbours 4 O at 1.92–2.14 Å
Li ×2; neighbours 4 O at 1.92–2.10 Å
Li ×2; neighbours 4 O at 1.92–2.02 Å
Li ×2; neighbours 4 O at 1.97–2.10 Å
Li ×2; neighbours 4 O at 1.94–2.03 Å
Li ×2; neighbours 5 O at 2.01–2.22 Å
Li ×2; neighbours 4 O at 1.89–2.08 Å
Li ×2; neighbours 4 O at 1.92–2.26 Å
Co ×2; neighbours 3 O at 1.81–1.95 Å
Co ×2; neighbours 3 O at 1.81–1.94 Å
Co ×2; neighbours 3 O at 1.78–1.91 Å
Co ×2; neighbours 3 O at 1.81–1.96 Å
O ×2; neighbours 1 Co at 1.78 Å, 4 Li at 1.92–2.07 Å
O ×2; neighbours 2 Co at 1.91–1.94 Å, 4 Li at 1.94–2.26 Å
O ×2; neighbours 1 Co at 1.81 Å, 5 Li at 1.92–2.10 Å
O ×2; neighbours 1 Co at 1.82 Å, 5 Li at 1.94–2.18 Å
O ×2; neighbours 2 Co at 1.88–1.96 Å, 4 Li at 2.00–2.14 Å
O ×2; neighbours 2 Co at 1.87–1.95 Å, 4 Li at 1.92–2.18 Å
O ×2; neighbours 1 Co at 1.81 Å, 5 Li at 1.94–2.09 Å
O ×2; neighbours 1 Co at 1.84 Å, 5 Li at 1.89–2.15 Å
O ×2; neighbours 1 Co at 1.81 Å, 5 Li at 1.92–2.22 Å
Volume 231.0 Å³ per formula unit, formation energy -910 kcal/mol

---

### Li5Co3O8
Space group C2 (No. 5), 32 atoms in the conventional cell
Cell: a = 12.191 Å, b = 2.804 Å, c = 9.497 Å, β = 128.65 °
Li ×4; neighbours 6 O at 1.95–2.19 Å
Li ×4; neighbours 6 O at 2.03–2.15 Å
Li ×2; neighbours 6 O at 2.01–2.06 Å
Co ×4; neighbours 6 O at 1.78–1.95 Å
Co ×2; neighbours 6 O at 1.89–1.91 Å
O ×4; neighbours 3 Co at 1.91–1.95 Å, 3 Li at 2.06–2.15 Å
O ×4; neighbours 2 Co at 1.85–1.90 Å, 4 Li at 2.01–2.11 Å
O ×4; neighbours 1 Co at 1.78 Å, 5 Li at 1.95–2.06 Å
O ×4; neighbours 3 Co at 1.89–1.92 Å, 3 Li at 2.04–2.19 Å
Volume 126.8 Å³ per formula unit, formation energy -628 kcal/mol

---

### Li9Co9O17
Space group P1 (No. 1), 35 atoms in the conventional cell
Cell: a = 6.301 Å, b = 7.388 Å, c = 7.437 Å, α = 64.79 °, β = 86.10 °, γ = 65.25 °
Li ×1; neighbours 6 O at 2.06–2.08 Å
Li ×1; neighbours 5 O at 1.97–2.09 Å
Li ×1; neighbours 6 O at 2.05–2.10 Å
Li ×1; neighbours 6 O at 2.05–2.10 Å
Li ×1; neighbours 6 O at 2.05–2.09 Å
Li ×1; neighbours 5 O at 1.96–2.10 Å
Li ×1; neighbours 6 O at 2.03–2.09 Å
Li ×1; neighbours 5 O at 1.95–2.09 Å
Li ×1; neighbours 6 O at 2.05–2.09 Å
Co ×1; neighbours 6 O at 1.90–1.92 Å
Co ×1; neighbours 5 O at 1.87–1.97 Å
Co ×1; neighbours 6 O at 1.90–1.93 Å
Co ×1; neighbours 6 O at 1.90–1.92 Å
Co ×1; neighbours 6 O at 1.90 Å
Co ×1; neighbours 5 O at 1.87–1.98 Å
Co ×1; neighbours 6 O at 1.90–1.93 Å
Co ×1; neighbours 6 O at 1.90–1.92 Å
Co ×1; neighbours 5 O at 1.86–1.95 Å
O ×1; neighbours 3 Co at 1.90–1.93 Å, 3 Li at 2.04–2.08 Å
O ×1; neighbours 3 Co at 1.90–1.94 Å, 3 Li at 2.03–2.07 Å
O ×1; neighbours 3 Co at 1.91–1.94 Å, 3 Li at 2.02–2.08 Å
O ×1; neighbours 3 Co at 1.91 Å, 3 Li at 2.06–2.09 Å
O ×1; neighbours 3 Co at 1.90–1.94 Å, 3 Li at 2.02–2.07 Å
O ×1; neighbours 3 Co at 1.87–1.92 Å, 3 Li at 2.07–2.10 Å
O ×1; neighbours 3 Co at 1.90–1.93 Å, 3 Li at 2.03–2.07 Å
O ×1; neighbours 3 Co at 1.90–1.98 Å, 3 Li at 2.05–2.09 Å
O ×1; neighbours 3 Co at 1.90–1.94 Å, 3 Li at 2.02–2.09 Å
O ×1; neighbours 3 Co at 1.90–1.97 Å, 3 Li at 2.05–2.08 Å
O ×1; neighbours 3 Co at 1.91 Å, 3 Li at 2.06–2.07 Å
O ×1; neighbours 3 Co at 1.90 Å, 3 Li at 1.96–2.09 Å
O ×1; neighbours 3 Co at 1.86–1.92 Å, 3 Li at 1.97–2.09 Å
O ×1; neighbours 3 Co at 1.91 Å, 3 Li at 2.03–2.07 Å
O ×1; neighbours 3 Co at 1.91 Å, 3 Li at 2.06–2.10 Å
O ×1; neighbours 3 Co at 1.87–1.92 Å, 3 Li at 2.07–2.10 Å
O ×1; neighbours 3 Co at 1.90–1.95 Å, 3 Li at 1.95–2.08 Å
Volume 281.9 Å³ per formula unit, formation energy -1377 kcal/mol


Li5Co3O8 polymorphs (±10 kJ/mol)

1) P1, 125.7 Å³ per formula unit, relative energy 0.0 kJ/mol
   Li: 6 O at 1.97–2.14 Å
   Co: 6 O at 1.83–1.93 Å
   O: 2 to 3 Co at 1.83–1.93 Å, 3 to 4 Li at 1.97–2.14 Å

2) R-3m, 125.2 Å³ per formula unit, relative energy 8.9 kJ/mol
   Li: 6 O at 1.98–2.10 Å
   Co: 6 O at 1.88–1.91 Å
   O: 2 to 3 Co at 1.88–1.91 Å, 3 to 4 Li at 1.98–2.10 Å

3) P-1, 127.0 Å³ per formula unit, relative energy 46.9 kJ/mol
   Li: 6 O at 1.96–2.15 Å
   Co: 6 O at 1.77–1.96 Å
   O: 1 to 3 Co at 1.77–1.96 Å, 3 to 5 Li at 1.96–2.15 Å

4) R-3m, 129.5 Å³ per formula unit, relative energy 188.4 kJ/mol
   Li: 6 O at 2.00–2.17 Å
   Co: 6 O at 1.89–1.91 Å
   O: 0 to 3 Co at 1.89–1.91 Å, 3 to 6 Li at 2.00–2.17 Å


Relaxed crystal structures (±3 kJ/mol per atom)

LiCo2O4
Space group Imma (No. 74), 28 atoms in the conventional cell
Cell: a = 5.572 Å, b = 5.593 Å, c = 7.938 Å
Li ×4 at 0.2500 0.2500 0.7500
Co ×4 at 0.5000 0.0000 0.5000
Co ×4 at 0.7500 0.7500 0.7500
O ×8 at 0.0000 0.9808 0.7636
O ×8 at 0.2769 0.7500 0.5117
Volume 61.8 Å³ per formula unit, formation energy −950 kJ/mol

---

Li3Co4O8
Space group C2/m (No. 12), 30 atoms in the conventional cell
Cell: a = 7.791 Å, b = 8.277 Å, c = 5.559 Å, β = 133.98 °
Li ×4 at 0.2500 0.7500 0.0000
Li ×2 at 0.0000 0.5000 0.0000
Co ×2 at 0.5000 0.5000 0.0000
Co ×4 at 0.7500 0.2500 0.5000
Co ×2 at 0.5000 0.5000 0.5000
O ×4 at 0.5000 0.2710 0.0000
O ×4 at 0.2693 0.5000 0.5224
O ×4 at 0.5000 0.2752 0.5000
O ×4 at 0.2823 0.5000 0.0420
Volume 129.0 Å³ per formula unit, formation energy −2134 kJ/mol

---

Li3Co2O5
Space group P-1 (No. 2), 20 atoms in the conventional cell
Cell: a = 2.799 Å, b = 4.915 Å, c = 11.646 Å, α = 84.85 °, β = 83.26 °, γ = 89.98 °
Li ×1 at 0.5000 0.0000 0.5000
Li ×2 at 0.0919 0.2024 0.3016
Li ×2 at 0.7008 0.3962 0.0995
Li ×1 at 0.0000 0.5000 0.5000
Co ×2 at 0.3957 0.3068 0.6964
Co ×2 at 0.2015 0.8987 0.0997
O ×2 at 0.9458 0.1635 0.6124
O ×2 at 0.5512 0.3754 0.3893
O ×2 at 0.1546 0.5778 0.2040
O ×2 at 0.7486 0.7754 0.0041
O ×2 at 0.3438 0.9803 0.8067
Volume 79.2 Å³ per formula unit, formation energy −1652 kJ/mol

---

Li5Co8O16
Space group Pm (No. 6), 29 atoms in the conventional cell
Cell: a = 9.651 Å, b = 2.783 Å, c = 10.721 Å, β = 116.32 °
Li ×1 at 0.5643 0.0000 0.7553
Li ×1 at 0.2806 0.5000 0.7573
Li ×1 at 0.0908 0.0000 0.2566
Li ×1 at 0.9835 0.0000 0.7492
Li ×1 at 0.5803 0.0000 0.2547
Co ×1 at 0.9839 0.0000 0.9970
Co ×1 at 0.7388 0.5000 0.0080
Co ×1 at 0.3755 0.0000 0.4978
Co ×1 at 0.4850 0.0000 0.9962
Co ×1 at 0.1254 0.5000 0.4981
Co ×1 at 0.2356 0.5000 0.0007
Co ×1 at 0.8729 0.0000 0.4910
Co ×1 at 0.6307 0.5000 0.5047
O ×1 at 0.7683 0.0000 0.9041
O ×1 at 0.5109 0.5000 0.6049
O ×1 at 0.5191 0.5000 0.8916
O ×1 at 0.2394 0.5000 0.3955
O ×1 at 0.2621 0.0000 0.6058
O ×1 at 0.2649 0.0000 0.8909
O ×1 at 0.9571 0.5000 0.1048
O ×1 at 0.9973 0.0000 0.3968
O ×1 at 0.0070 0.5000 0.6000
O ×1 at 0.7353 0.5000 0.3922
O ×1 at 0.6980 0.0000 0.1020
O ×1 at 0.0181 0.5000 0.8936
O ×1 at 0.4536 0.5000 0.1006
O ×1 at 0.7657 0.0000 0.6009
O ×1 at 0.4992 0.0000 0.4035
O ×1 at 0.1984 0.0000 0.0961
Volume 258.1 Å³ per formula unit, formation energy −4234 kJ/mol


Li9Co13O28 polymorphs (±8 kcal/mol)

A) P1, 442.0 Å³ per formula unit, energy above the lowest 3.2 kcal/mol; a = 7.361 Å, b = 7.983 Å, c = 8.428 Å, α = 102.0 °, β = 104.4 °, γ = 105.4 °
   Li: 6 O at 1.93–2.27 Å
   Co: 6 O at 1.80–1.94 Å
   O: 2 to 3 Co at 1.80–1.94 Å, 0 to 3 Li at 1.93–2.27 Å

B) P1, 442.6 Å³ per formula unit, energy above the lowest 0.0 kcal/mol; a = 7.357 Å, b = 8.000 Å, c = 8.408 Å, α = 102.0 °, β = 104.3 °, γ = 105.2 °
   Li: 6 O at 1.93–2.33 Å
   Co: 6 O at 1.79–1.93 Å
   O: 2 to 3 Co at 1.79–1.93 Å, 1 to 3 Li at 1.93–2.33 Å